Crystal structures (computed, from a machine-learned potential, ±0.7 kcal/mol per atom)

### CoPr7I12
Space group R-3 (No. 148), 60 atoms in the conventional cell
Cell: a = 15.673 Å, c = 10.709 Å
Pr ×18 at 0.0449 0.8849 0.8526
Pr ×3 at 0.0000 0.0000 0.5000
Co ×3 at 0.0000 0.0000 0.0000
I ×18 at 0.9471 0.1362 0.6586
I ×18 at 0.2544 0.3506 0.6690
Volume 759.4 Å³ per formula unit, formation energy -647 kcal/mol

### Co2Pr2I
Space group P6_3/mmc (No. 194), 10 atoms in the conventional cell
Cell: a = 4.023 Å, c = 17.299 Å
Pr ×4 at 0.0000 0.0000 0.1063
Co ×4 at 0.3333 0.6667 0.0009
I ×2 at 0.3333 0.6667 0.7500
Volume 121.3 Å³ per formula unit, formation energy -72 kcal/mol

### CoPr4I5
Space group C2/m (No. 12), 20 atoms in the conventional cell
Cell: a = 18.727 Å, b = 4.299 Å, c = 8.997 Å, β = 103.94 °
Pr ×4 at 0.6359 0.5000 0.0701
Pr ×4 at 0.5004 0.0000 0.2186
Co ×2 at 0.0000 0.0000 0.0000
I ×4 at 0.8250 0.5000 0.1722
I ×4 at 0.8271 0.5000 0.6550
I ×2 at 0.5000 0.5000 0.5000
Volume 351.5 Å³ per formula unit, formation energy -282 kcal/mol

### CoSI
Space group F-43m (No. 216), 12 atoms in the conventional cell
Cell: a = 6.312 Å
Co ×4 at 0.7500 0.2500 0.2500
S ×4 at 0.0000 0.0000 0.5000
I ×4 at 0.0000 0.0000 0.0000
Volume 62.9 Å³ per formula unit, formation energy 27 kcal/mol

### Co5Sb15I
Space group C2/m (No. 12), 168 atoms in the conventional cell
Cell: a = 12.829 Å, b = 9.076 Å, c = 32.709 Å, β = 101.30 °
Co ×8 at 0.6496 0.7499 0.2992
Co ×4 at 0.2500 0.7500 0.5000
Co ×8 at 0.4502 0.7505 0.9014
Co ×8 at 0.4498 0.2500 0.3996
Co ×8 at 0.1506 0.7501 0.8011
Co ×4 at 0.2500 0.2500 0.0000
Sb ×8 at 0.8345 0.8412 0.3321
Sb ×8 at 0.9351 0.3411 0.5327
Sb ×8 at 0.0355 0.8411 0.7333
Sb ×8 at 0.1338 0.3421 0.9336
Sb ×8 at 0.2344 0.8416 0.1318
Sb ×8 at 0.6950 0.8372 0.2310
Sb ×8 at 0.2951 0.8371 0.4316
Sb ×8 at 0.8953 0.8371 0.6322
Sb ×8 at 0.9952 0.3375 0.8326
Sb ×8 at 0.0955 0.8355 0.0312
Sb ×4 at 0.4339 0.0000 0.3639
Sb ×4 at 0.0341 0.0000 0.5645
Sb ×4 at 0.1342 0.5000 0.7650
Sb ×4 at 0.2363 0.0000 0.9650
Sb ×4 at 0.3341 0.5000 0.1635
Sb ×4 at 0.5609 0.0000 0.3003
Sb ×4 at 0.6611 0.5000 0.5008
Sb ×4 at 0.2615 0.5000 0.7014
Sb ×4 at 0.3630 0.0000 0.9022
Sb ×4 at 0.4609 0.5000 0.1000
I ×4 at 0.0992 0.0000 0.1984
I ×4 at 0.6998 0.0000 0.3996
Volume 466.8 Å³ per formula unit, formation energy -98 kcal/mol

### Tl2CoI4
Space group P2_1/m (No. 11), 14 atoms in the conventional cell
Cell: a = 7.608 Å, b = 7.799 Å, c = 9.376 Å, β = 108.07 °
Tl ×2 at 0.7287 0.7500 0.5526
Tl ×2 at 0.7565 0.7500 0.0697
Co ×2 at 0.2862 0.7500 0.7029
I ×2 at 0.1029 0.7500 0.4197
I ×4 at 0.4856 0.9946 0.2334
I ×2 at 0.0837 0.7500 0.8792
Volume 264.4 Å³ per formula unit, formation energy -80 kcal/mol